A2XZn (Fm-3m), formation energy in eV/atom (computed, from a machine-learned potential, ±0.05 eV/atom)

A \ X  Cu      Ag      Au
Ho     -0.298  -0.324  -0.602
Er             -0.323  -0.604
Lu     -0.288  -0.313  -0.609

---

Relaxed crystal structures (±5 kJ/mol per atom)

Zn
Space group R-3m (No. 166), 9 atoms in the conventional cell
Cell: a = 2.648 Å, c = 22.096 Å
Zn ×3 at 0.0000 0.0000 0.0000
Zn ×6 at 0.0000 0.0000 0.2219
Volume 14.9 Å³ per formula unit, formation energy 1 kJ/mol

Li6PS5I
Space group F-43m (No. 216), 52 atoms in the conventional cell
Cell: a = 10.191 Å
Li ×24 at 0.7500 0.0236 0.2500
P ×4 at 0.0000 0.5000 0.0000
S ×16 at 0.1156 0.3844 0.1156
S ×4 at 0.7500 0.2500 0.2500
I ×4 at 0.0000 0.5000 0.5000
Volume 264.6 Å³ per formula unit, formation energy -1548 kJ/mol
Same arrangement of atoms: Li6PS5Cl

RbZn4As3
Space group P4/mmm (No. 123), 8 atoms in the conventional cell
Cell: a = 4.152 Å, c = 10.258 Å
Rb ×1 at 0.0000 0.0000 0.5000
Zn ×4 at 0.0000 0.5000 0.1597
As ×1 at 0.0000 0.0000 0.0000
As ×2 at 0.5000 0.5000 0.2945
Volume 176.9 Å³ per formula unit, formation energy -307 kJ/mol

---

Isostructural G2Zn11, G = Co, Rh and Ir, I-43m (No. 217) (±1.2 kcal/mol per atom)

{"compound": "Co2Zn11", "a (Å)": "8.921", "volume per formula unit (Å³)": "177.5", "G–Zn distance (Å)": "2.52", "energy of formation (kcal/mol)": "-30"}
{"compound": "Rh2Zn11", "a (Å)": "9.042", "volume per formula unit (Å³)": "184.8", "G–Zn distance (Å)": "2.59", "energy of formation (kcal/mol)": "-84"}
{"compound": "Ir2Zn11", "a (Å)": "9.069", "volume per formula unit (Å³)": "186.5", "G–Zn distance (Å)": "2.58", "energy of formation (kcal/mol)": "-68"}